MN in Fm-3m (No. 225): M = Ti, Cr, Ni and Cu (calculated, ±0.05 eV per atom)

compound  a (Å)  M–N distance (Å)  formation energy from the elements (eV per formula unit)
TiN       4.222  2.11              -3.59
CrN       4.132  2.07              -1.21
NiN       4.038  2.02              1.11
CuN       4.144  2.07              2.22

---

Z3N4 in P31c (No. 159): Z = C, Si and Ge (±0.05 eV/atom)

compound: C3N4, Si3N4, Ge3N4
a (Å): 6.456, 7.733, 8.187
c (Å): 4.703, 5.604, 5.919
volume per formula unit (Å³): 42.4, 72.6, 85.9
Z–N distance (Å): 1.43, 1.72, 1.82
energy of formation (eV/atom): 0.516, -1.247, -0.167